Crystal structures (calculated, ±0.03 eV per atom)

### Zn2Pb4Si3SO15
Space group P2_1 (No. 4), 50 atoms in the conventional cell
Cell: a = 11.274 Å, b = 5.223 Å, c = 12.541 Å, β = 108.16 °
Zn ×2 at 0.6401 0.0196 0.6128; neighbours 4 O at 1.93–1.99 Å
Zn ×2 at 0.9193 0.9911 0.3540; neighbours 4 O at 1.92–2.00 Å
Si ×2 at 0.3625 0.4403 0.8176; neighbours 4 O at 1.61–1.65 Å
Si ×2 at 0.9231 0.9806 0.6255; neighbours 4 O at 1.62–1.64 Å
Si ×2 at 0.4856 0.0188 0.3446; neighbours 4 O at 1.61–1.66 Å
Pb ×2 at 0.7322 0.6078 0.4350; neighbours 4 O at 2.27–3.07 Å
Pb ×2 at 0.4562 0.4523 0.1133; neighbours 7 O at 2.40–2.80 Å
Pb ×2 at 0.1837 0.9793 0.8729; neighbours 9 O at 2.35–3.00 Å
Pb ×2 at 0.8482 0.4970 0.7831; neighbours 7 O at 2.39–3.03 Å
S ×2 at 0.1471 0.5087 0.0314; neighbours 4 O at 1.46–1.49 Å
O ×2 at 0.7824 0.7687 0.9298; neighbours 1 S at 1.48 Å, 3 Pb at 2.61–2.82 Å
O ×2 at 0.1916 0.3686 0.3342; neighbours 1 Si at 1.64 Å, 1 Zn at 1.97 Å, 2 Pb at 2.39–3.07 Å
O ×2 at 0.9471 0.3320 0.3093; neighbours 1 Si at 1.63 Å, 1 Zn at 1.92 Å, 1 Pb at 2.43 Å
O ×2 at 0.3452 0.7377 0.8417; neighbours 1 Si at 1.61 Å, 2 Pb at 2.35–2.41 Å
O ×2 at 0.6018 0.9250 0.4519; neighbours 1 Si at 1.63 Å, 1 Zn at 1.99 Å, 1 Pb at 2.27 Å
O ×2 at 0.7643 0.2265 0.9295; neighbours 1 S at 1.49 Å, 3 Pb at 2.71–2.77 Å
O ×2 at 0.5197 0.9105 0.2335; neighbours 2 Si at 1.65 Å, 1 Pb at 2.80 Å
O ×2 at 0.1145 0.4062 0.5073; neighbours 1 Si at 1.63 Å, 1 Zn at 1.95 Å, 1 Pb at 2.27 Å
O ×2 at 0.6433 0.3816 0.6531; neighbours 1 Si at 1.63 Å, 1 Zn at 1.95 Å, 1 Pb at 2.45 Å
O ×2 at 0.2405 0.3114 0.7268; neighbours 1 Si at 1.63 Å, 1 Zn at 2.00 Å, 2 Pb at 2.39–2.74 Å
O ×2 at 0.9370 0.2863 0.6480; neighbours 1 Si at 1.62 Å, 1 Zn at 1.95 Å, 1 Pb at 2.48 Å
O ×2 at 0.0435 0.5303 0.0769; neighbours 1 S at 1.46 Å, 2 Pb at 2.83–3.03 Å
O ×2 at 0.1057 0.5150 0.9068; neighbours 1 S at 1.49 Å, 3 Pb at 2.66–3.00 Å
O ×2 at 0.4744 0.3248 0.3327; neighbours 1 Si at 1.61 Å, 1 Zn at 1.93 Å, 1 Pb at 2.78 Å
O ×2 at 0.5955 0.7643 0.0701; neighbours 1 Si at 1.62 Å, 3 Pb at 2.40–2.80 Å
Volume 350.9 Å³ per formula unit, formation energy -53.15 eV per formula unit

### PbTiS6O21
Space group P2_1/c (No. 14), 116 atoms in the conventional cell
Cell: a = 6.962 Å, b = 12.578 Å, c = 17.795 Å, β = 92.98 °
Ti ×4 at 0.7047 0.1334 0.2480; neighbours 6 O at 1.89–1.96 Å
Pb ×4 at 0.0514 0.2553 0.5125; neighbours 9 O at 2.59–2.86 Å
S ×4 at 0.7884 0.0193 0.4062; neighbours 4 O at 1.42–1.61 Å
S ×4 at 0.5543 0.2005 0.4105; neighbours 4 O at 1.41–1.62 Å
S ×4 at 0.7978 0.0018 0.1002; neighbours 4 O at 1.42–1.61 Å
S ×4 at 0.3996 0.0482 0.1214; neighbours 4 O at 1.41–1.63 Å
S ×4 at 0.0762 0.2686 0.2289; neighbours 4 O at 1.40–1.62 Å
S ×4 at 0.7461 0.3609 0.1598; neighbours 4 O at 1.41–1.62 Å
O ×4 at 0.7023 0.2638 0.4456; neighbours 1 S at 1.42 Å, 1 Pb at 2.65 Å
O ×4 at 0.7653 0.9132 0.4315; neighbours 1 S at 1.42 Å, 1 Pb at 2.64 Å
O ×4 at 0.7646 0.0248 0.3225; neighbours 1 S at 1.49 Å, 1 Ti at 1.93 Å
O ×4 at 0.3624 0.2140 0.4309; neighbours 1 S at 1.41 Å, 1 Pb at 2.72 Å
O ×4 at 0.5695 0.2002 0.3271; neighbours 1 S at 1.49 Å, 1 Ti at 1.93 Å
O ×4 at 0.5982 0.0774 0.4331; neighbours 2 S at 1.61–1.62 Å
O ×4 at 0.9517 0.0789 0.4334; neighbours 1 S at 1.43 Å, 1 Pb at 2.70 Å
O ×4 at 0.8333 0.0401 0.1789; neighbours 1 S at 1.49 Å, 1 Ti at 1.95 Å
O ×4 at 0.4748 0.0842 0.1982; neighbours 1 S at 1.51 Å, 1 Ti at 1.89 Å
O ×4 at 0.5725 0.9712 0.0962; neighbours 2 S at 1.61 Å
O ×4 at 0.8263 0.0853 0.0477; neighbours 1 S at 1.43 Å, 1 Pb at 2.64 Å
O ×4 at 0.8856 0.9022 0.0877; neighbours 1 S at 1.42 Å, 1 Pb at 2.62 Å
O ×4 at 0.3870 0.1340 0.0690; neighbours 1 S at 1.43 Å, 1 Pb at 2.86 Å
O ×4 at 0.2433 0.9786 0.1276; neighbours 1 S at 1.41 Å
O ×4 at 0.6678 0.2556 0.1822; neighbours 1 S at 1.49 Å, 1 Ti at 1.94 Å
O ×4 at 0.9533 0.1991 0.2754; neighbours 1 S at 1.50 Å, 1 Ti at 1.96 Å
O ×4 at 0.8067 0.3554 0.0842; neighbours 1 S at 1.43 Å, 1 Pb at 2.59 Å
O ×4 at 0.0981 0.2202 0.1568; neighbours 1 S at 1.43 Å, 1 Pb at 2.59 Å
O ×4 at 0.9389 0.3714 0.2142; neighbours 2 S at 1.62 Å
O ×4 at 0.2387 0.3081 0.2698; neighbours 1 S at 1.40 Å
O ×4 at 0.6313 0.4473 0.1798; neighbours 1 S at 1.41 Å
Volume 389.1 Å³ per formula unit, formation energy -46.07 eV per formula unit

### PbSb2O6
Space group P-31m (No. 162), 9 atoms in the conventional cell
Cell: a = 5.285 Å, c = 5.351 Å
Sb ×2 at 0.6667 0.3333 0.5000; neighbours 6 O at 1.99 Å
Pb ×1 at 0.0000 0.0000 0.0000; neighbours 6 O at 2.55 Å
O ×6 at 0.3790 0.3790 0.7051; neighbours 2 Sb at 1.99 Å, 1 Pb at 2.55 Å
Volume 129.5 Å³ per formula unit, formation energy -14.27 eV per formula unit


Crystal structures (±0.7 kcal/mol per atom)

PbSe2O5
Space group P2_1/c (No. 14), 32 atoms in the conventional cell
Cell: a = 4.515 Å, b = 9.436 Å, c = 12.302 Å, β = 110.64 °
Pb ×4 at 0.5442 0.9578 0.3454
Se ×4 at 0.0950 0.2494 0.3857
Se ×4 at 0.8521 0.1452 0.0791
O ×4 at 0.8208 0.8427 0.9758
O ×4 at 0.7607 0.9102 0.5567
O ×4 at 0.0309 0.4565 0.6931
O ×4 at 0.8793 0.3082 0.1334
O ×4 at 0.2931 0.7291 0.1530
Volume 122.6 Å³ per formula unit, formation energy -187 kcal/mol

Pb2VSe3O10
Space group P2_1/c (No. 14), 64 atoms in the conventional cell
Cell: a = 5.147 Å, b = 16.045 Å, c = 12.300 Å, β = 114.05 °
V ×4 at 0.3217 0.8044 0.5614
Pb ×4 at 0.3056 0.5827 0.5678
Pb ×4 at 0.9289 0.5103 0.1794
Se ×4 at 0.4006 0.3725 0.6555
Se ×4 at 0.6865 0.6468 0.9128
Se ×4 at 0.9647 0.7930 0.2070
O ×4 at 0.6445 0.5702 0.8141
O ×4 at 0.1434 0.4474 0.5924
O ×4 at 0.2573 0.7507 0.6991
O ×4 at 0.4346 0.6168 0.9630
O ×4 at 0.4207 0.3799 0.7964
O ×4 at 0.3170 0.5718 0.3409
O ×4 at 0.1371 0.7334 0.4666
O ×4 at 0.9958 0.6151 0.0296
O ×4 at 0.9922 0.6077 0.6631
O ×4 at 0.6862 0.7594 0.0851
Volume 231.9 Å³ per formula unit, formation energy -502 kcal/mol

Pb2V2Se2O11
Space group P-1 (No. 2), 34 atoms in the conventional cell
Cell: a = 6.801 Å, b = 7.143 Å, c = 9.794 Å, α = 96.16 °, β = 93.88 °, γ = 95.62 °
V ×2 at 0.6568 0.1593 0.4491
V ×2 at 0.3353 0.9417 0.2465
Pb ×2 at 0.8232 0.8573 0.1049
Pb ×2 at 0.1364 0.4480 0.2503
Se ×2 at 0.6652 0.3394 0.0491
Se ×2 at 0.6599 0.5979 0.3998
O ×2 at 0.8835 0.2516 0.0780
O ×2 at 0.7314 0.5301 0.9631
O ×2 at 0.5464 0.1817 0.9140
O ×2 at 0.4472 0.7029 0.3688
O ×2 at 0.7729 0.6084 0.2541
O ×2 at 0.5371 0.3717 0.3726
O ×2 at 0.8796 0.2667 0.4716
O ×2 at 0.6384 0.0266 0.2901
O ×2 at 0.1344 0.7808 0.2241
O ×2 at 0.2590 0.1209 0.1728
O ×2 at 0.3361 0.0300 0.4323
Volume 234.6 Å³ per formula unit, formation energy -642 kcal/mol